Reactions of SnO2 with oxides of the lanthanides (computed, ±18 kJ/mol)

La: reaction La2O3 + 2 SnO2 = La2Sn2O7; energy per formula unit of product -139 kJ/mol; change in volume -0.3 %. Pr: reaction Pr2O3 + 2 SnO2 = Pr2Sn2O7; energy per formula unit of product -134 kJ/mol; change in volume -5.7 %. Nd: reaction Nd2O3 + 2 SnO2 = Nd2Sn2O7; energy per formula unit of product -133 kJ/mol; change in volume -5.6 %. Sm: reaction Sm2O3 + 2 SnO2 = Sm2Sn2O7; energy per formula unit of product -123 kJ/mol; change in volume -5.2 %. Eu: reaction Eu2O3 + 2 SnO2 = Eu2Sn2O7; energy per formula unit of product -107 kJ/mol; change in volume -5.0 %. Gd: reaction Gd2O3 + 2 SnO2 = Gd2Sn2O7; energy per formula unit of product -110 kJ/mol; change in volume -5.0 %. Tb: reaction Tb2O3 + 2 SnO2 = Tb2Sn2O7; energy per formula unit of product -102 kJ/mol; change in volume -4.7 %. Dy: reaction Dy2O3 + 2 SnO2 = Dy2Sn2O7; energy per formula unit of product -96 kJ/mol; change in volume -4.5 %. Ho: reaction Ho2O3 + 2 SnO2 = Ho2Sn2O7; energy per formula unit of product -89 kJ/mol; change in volume -4.5 %. Er: reaction Er2O3 + 2 SnO2 = Er2Sn2O7; energy per formula unit of product -82 kJ/mol; change in volume -4.4 %. Tm: reaction Tm2O3 + 2 SnO2 = Tm2Sn2O7; energy per formula unit of product -72 kJ/mol; change in volume -4.3 %. Lu: reaction Lu2O3 + 2 SnO2 = Lu2Sn2O7; energy per formula unit of product -42 kJ/mol; change in volume -4.0 %.

* * *

Reactions of As2O3 with oxides of the 3d metals (±0.12 eV)

element: Mn, Co, Ni, Cu, Zn
reaction: MnO + As2O3 -> MnAs2O4, CoO + As2O3 -> CoAs2O4, NiO + As2O3 -> NiAs2O4, CuO + As2O3 -> CuAs2O4, ZnO + As2O3 -> ZnAs2O4
energy per formula unit of product (eV): -0.25, -0.35, -0.33, -0.19, -0.27
change in volume (%): -0.1, -8.6, -6.4, -2.2, -6.0

* * *

Reactions of Cs2O with oxides of group 6 (±3 kcal/mol)

element  reaction                energy per formula unit of product (kcal/mol)  change in volume (%)
Cr       CrO3 + Cs2O -> Cs2CrO4  -119                                           -5.2
Mo       MoO3 + Cs2O -> Cs2MoO4  -102                                           7.9
W        WO3 + Cs2O -> Cs2WO4    -95                                            7.7